Reaction energies between solids at 0 K (calculated)

Cs2Se + CdTe -> Cs2Te + CdSe   -0.24 ± 0.15 eV
2 Lu2Se3 + 3 ZrI4 -> 4 LuI3 + 3 ZrSe2   -0.12 ± 0.8 eV
3 BeTe + 2 LuF3 -> 3 BeF2 + Lu2Te3   -1.83 ± 0.4 eV
Y2O3 + 2 LaN -> 2 YN + La2O3   -0.70 ± 0.3 eV
2 ScCl3 + Y2O3 -> Sc2O3 + 2 YCl3   -1.37 ± 0.2 eV
2 Rb2O + HfF4 -> 4 RbF + HfO2   -7.91 ± 0.18 eV
Sr3N2 + Nd2O3 -> 3 SrO + 2 NdN   -3.07 ± 0.3 eV
3 SrTe + Ga2S3 -> 3 SrS + Ga2Te3   -0.49 ± 0.3 eV
BaSe + ZnI2 -> BaI2 + ZnSe   -1.13 ± 0.15 eV
3 CdI2 + 2 YF3 -> 3 CdF2 + 2 YI3   7.32 ± 0.12 eV


Lowest-energy products of mixtures of solids, 0 K

Cs2Se + Pd: no products of lower energy found

BaF2 + Re: no products of lower energy found


Crystal structure (±0.05 eV per atom)

### CsH3Se2O8
Space group P2_1/c (No. 14), 56 atoms in the conventional cell
Cell: a = 8.000 Å, b = 12.434 Å, c = 8.406 Å, β = 90.09 °
Cs ×4; neighbours 11 O at 3.00–3.65 Å
H ×4; neighbours 1 O at 0.98 Å
H ×4; neighbours 1 O at 0.99 Å
H ×4; neighbours 1 O at 1.01 Å
Se ×4; neighbours 4 O at 1.61–1.72 Å
Se ×4; neighbours 3 O at 1.61–1.81 Å
O ×4; neighbours 1 Se at 1.63 Å, 1 Cs at 3.49 Å
O ×4; neighbours 1 O at 1.45 Å, 1 Se at 1.81 Å, 1 Cs at 3.41 Å
O ×4; neighbours 1 Se at 1.61 Å, 2 Cs at 3.00–3.08 Å
O ×4; neighbours 1 Se at 1.61 Å, 2 Cs at 3.37–3.58 Å
O ×4; neighbours 1 H at 1.01 Å, 1 Se at 1.72 Å, 1 Cs at 3.45 Å
O ×4; neighbours 1 H at 0.99 Å, 1 Se at 1.75 Å, 1 Cs at 3.07 Å
O ×4; neighbours 1 Se at 1.62 Å, 1 Cs at 3.13 Å
O ×4; neighbours 1 H at 0.98 Å, 1 O at 1.45 Å, 2 Cs at 3.18–3.65 Å
Volume 209.0 Å³ per formula unit, formation energy -13.67 eV per formula unit


Coordination of Cs by Se alone, 319 crystal sites

neighbours,share
8,29%
9,18%
6,10%
12,10%
10,10%
11,9%
7,5%
4,3%
5,2%
other,4%


Lowest-energy products of mixtures of solids, 0 K

Cs2Se + Pr2Se3: no products of lower energy found
2 FeS + 3 Ir -> FeIr3 + FeS2   -13 ± 20 kJ/mol
Ag2Se + Be -> 2 Ag + BeSe   -162 ± 15 kJ/mol
3 MgBr2 + 2 Nd -> 3 Mg + 2 NdBr3   -147 ± 20 kJ/mol


Reaction energies between solids at 0 K

Cs2Se + CdCl2 -> 2 CsCl + CdSe   -63 ± 4 kcal/mol
2 MgS + ZrCl4 -> 2 MgCl2 + ZrS2   -31 ± 5 kcal/mol
CaTe + CdF2 -> CaF2 + CdTe   -63 ± 3 kcal/mol
2 Nd2O3 + 3 HfBr4 -> 4 NdBr3 + 3 HfO2   -238 ± 10 kcal/mol
Li2S + MgTe -> Li2Te + MgS   -7 ± 3 kcal/mol
Ag3N + GaCl3 -> 3 AgCl + GaN   -74 ± 6 kcal/mol